Crystal structures (computed, ±0.7 kcal/mol per atom)

MgMo3Se2S4
Space group P1 (No. 1), 10 atoms in the conventional cell
Cell: a = 3.194 Å, b = 3.194 Å, c = 32.043 Å, α = 87.30 °, β = 87.16 °, γ = 60.00 °
Mg ×1 at 0.2686 0.2308 0.2288; neighbours 1 S at 2.67 Å, 1 Se at 2.84 Å
Mo ×1 at 0.6515 0.6068 0.0965; neighbours 6 S at 2.40 Å
Mo ×1 at 0.1534 0.1307 0.5680; neighbours 6 S at 2.41 Å
Mo ×1 at 0.8830 0.8528 0.3708; neighbours 6 Se at 2.51 Å
Se ×1 at 0.1980 0.1702 0.4238; neighbours 3 Mo at 2.51 Å
Se ×1 at 0.2347 0.2020 0.3177; neighbours 3 Mo at 2.51 Å, 1 Mg at 2.84 Å
S ×1 at 0.3348 0.2880 0.0483; neighbours 3 Mo at 2.40 Å
S ×1 at 0.8368 0.8119 0.5196; neighbours 3 Mo at 2.41 Å
S ×1 at 0.3012 0.2589 0.1452; neighbours 3 Mo at 2.41 Å, 1 Mg at 2.67 Å
S ×1 at 0.8033 0.7829 0.6164; neighbours 3 Mo at 2.41 Å
Volume 282.7 Å³ per formula unit, formation energy -176 kcal/mol

---

Na3Ca3YS6O24
Space group P1 (No. 1), 111 atoms in the conventional cell
Cell: a = 8.794 Å, b = 8.843 Å, c = 23.038 Å, α = 89.51 °, β = 89.79 °, γ = 61.73 °
Na: neighbours 5 to 8 O at 2.22–2.97 Å
Ca: neighbours 6 to 8 O at 2.23–2.93 Å
Y: neighbours 7 O at 2.19–2.61 Å
S: neighbours 4 O at 1.45–1.50 Å
O: neighbours 1 S at 1.45–1.50 Å, 0 to 2 Ca at 2.23–2.93 Å, 0 to 2 Na at 2.22–2.97 Å, 0 to 1 Y at 2.19–2.61 Å
Volume 525.9 Å³ per formula unit, formation energy -2002 kcal/mol